# Mixtures of solids and their lowest-energy products at 0 K (computed)

CdO + Tl2O3: no products of lower energy found
SnSe + HgSe: no products of lower energy found
EuBr2 + BiBr3: no products of lower energy found

# Solid-state reactions, energies at 0 K

3 CdO + 2 LaI3 → 3 CdI2 + La2O3
Formation energies (kcal/mol): CdO -61; LaI3 -161; CdI2 -49; La2O3 -428.
ΔE = 3×(-49) + 1×(-428) − 3×(-61) − 2×(-161) = -70 ± 5 kcal/mol

3 CdS + 2 LuF3 → 3 CdF2 + Lu2S3
Formation energies (kcal/mol): CdS -36.9; LuF3 -402.3; CdF2 -168.6; Lu2S3 -269.6.
ΔE = 3×(-168.6) + 1×(-269.6) − 3×(-36.9) − 2×(-402.3) ≈ 140 ± 7 kcal/mol

3 BaCl2 + Gd2Se3 → 3 BaSe + 2 GdCl3
Formation energies (kcal/mol): BaCl2 -206.8; Gd2Se3 -249.6; BaSe -110.4; GdCl3 -242.8.
ΔE = 3×(-110.4) + 2×(-242.8) − 3×(-206.8) − 1×(-249.6) ≈ 53 ± 10 kcal/mol

Cs2S + BaI2 → 2 CsI + BaS
Formation energies (kcal/mol): Cs2S -86; BaI2 -146; CsI -83; BaS -113.
ΔE = 2×(-83) + 1×(-113) − 1×(-86) − 1×(-146) = -47 ± 3 kcal/mol

4 GaN + 3 ZrI4 → 4 GaI3 + Zr3N4
Formation energies (kcal/mol): GaN -32; ZrI4 -119; GaI3 -54; Zr3N4 -272.
ΔE = 4×(-54) + 1×(-272) − 4×(-32) − 3×(-119) = -3 ± 18 kcal/mol

3 K2S + Sr3N2 → 2 K3N + 3 SrS
Formation energies (kcal/mol): K2S -86.73; Sr3N2 -68.35; K3N 44.45; SrS -114.63.
ΔE = 2×(44.45) + 3×(-114.63) − 3×(-86.73) − 1×(-68.35) ≈ 74 ± 11 kcal/mol

3 CdO + 2 LaCl3 -> 3 CdCl2 + La2O3   -53 ± 20 kJ/mol
2 Mg3N2 + 3 HfTe2 -> 6 MgTe + Hf3N4   -701 ± 60 kJ/mol
3 BeTe + 2 LuCl3 -> 3 BeCl2 + Lu2Te3   -34 ± 40 kJ/mol
2 Ga2O3 + 3 ZrBr4 -> 4 GaBr3 + 3 ZrO2   -505 ± 40 kJ/mol
3 K2Se + 2 LuN -> 2 K3N + Lu2Se3   1235 ± 40 kJ/mol
Y2S3 + 2 LaN -> 2 YN + La2S3   -225 ± 30 kJ/mol
6 RbI + Nd2Se3 -> 3 Rb2Se + 2 NdI3   792 ± 50 kJ/mol
3 CaI2 + La2S3 -> 3 CaS + 2 LaI3   41 ± 30 kJ/mol

2 CdO + ZrBr4 ⟶ 2 CdBr2 + ZrO2   -500 ± 14 kJ/mol
2 Li3N + Y2S3 ⟶ 3 Li2S + 2 YN   -574 ± 40 kJ/mol
3 ZnCl2 + La2Te3 ⟶ 3 ZnTe + 2 LaCl3   -360 ± 40 kJ/mol
4 KI + ZrS2 ⟶ 2 K2S + ZrI4   595 ± 20 kJ/mol
2 Na2Te + HfCl4 ⟶ 4 NaCl + HfTe2   -292 ± 30 kJ/mol
3 SrTe + 2 GaN ⟶ Sr3N2 + Ga2Te3   951 ± 30 kJ/mol

# Mixtures of solids and their lowest-energy products at 0 K

CdO + MoO2: no products of lower energy found
2 Bi2S3 + 3 Zr ⟶ 4 Bi + 3 ZrS2   -1225 ± 40 kJ/mol

# Isostructural CdL2O4, L = Al, Ga and In, Fd-3m (No. 227) (±0.03 eV per atom)

compound  a (Å)  L–O distance (Å)  energy of formation (eV per formula unit)
CdAl2O4   8.338  1.93              -19.95
CdGa2O4   8.570  2.00              -14.17
CdIn2O4   9.133  2.17              -12.44